# Crystal structures (computed, from a machine-learned potential, ±1.5 kcal/mol per atom)

### Li5V3P8O29
Space group P1 (No. 1), 90 atoms in the conventional cell
Cell: a = 9.554 Å, b = 9.592 Å, c = 13.786 Å, α = 86.00 °, β = 87.01 °, γ = 60.38 °
Li: neighbours 3 to 5 O at 1.83–2.40 Å
V: neighbours 6 O at 1.73–2.04 Å
P: neighbours 4 O at 1.46–1.64 Å
O: neighbours 1 to 2 P at 1.46–1.64 Å, 0 to 2 Li at 1.83–2.40 Å, 0 to 1 V at 1.73–2.04 Å
Volume 547.6 Å³ per formula unit, formation energy -2572 kcal/mol

---

### Ce2Mn3Cu9As7
Space group P-6 (No. 174), 21 atoms in the conventional cell
Cell: a = 9.916 Å, c = 3.974 Å
Ce ×1 at 0.3333 0.6667 0.0000; neighbours 6 As at 3.05 Å, 12 Cu at 3.30–3.42 Å, 2 Ce at 3.97 Å
Ce ×1 at 0.0000 0.0000 0.5000; neighbours 6 As at 3.03 Å, 9 Cu at 3.32–3.38 Å, 3 Mn at 3.81 Å, 2 Ce at 3.97 Å
Mn ×3 at 0.7905 0.2342 0.5000; neighbours 5 As at 2.62–2.78 Å, 7 Cu at 2.79–3.02 Å, 2 Mn at 3.32 Å, 1 Ce at 3.81 Å
Cu ×3 at 0.0413 0.2864 0.0000; neighbours 4 As at 2.48–2.51 Å, 3 Cu at 2.65–2.91 Å, 2 Mn at 3.02 Å, 3 Ce at 3.32–3.42 Å
Cu ×3 at 0.5462 0.0503 0.0000; neighbours 4 As at 2.44–2.53 Å, 3 Cu at 2.65–2.75 Å, 4 Mn at 2.95–3.01 Å, 1 Ce at 3.30 Å
Cu ×3 at 0.6233 0.9094 0.5000; neighbours 4 As at 2.49–2.52 Å, 4 Cu at 2.75–2.91 Å, 1 Mn at 2.79 Å, 3 Ce at 3.33–3.38 Å
As ×3 at 0.7901 0.0374 0.0000; neighbours 5 Cu at 2.48–2.51 Å, 2 Mn at 2.78 Å, 2 Ce at 3.03 Å
As ×3 at 0.3726 0.9169 0.5000; neighbours 6 Cu at 2.50–2.53 Å, 1 Mn at 2.62 Å, 2 Ce at 3.05 Å
As ×1 at 0.6667 0.3333 0.0000; neighbours 3 Cu at 2.44 Å, 6 Mn at 2.76 Å
Volume 338.4 Å³ per formula unit, formation energy -250 kcal/mol

---

### Ni5Te3O18
Space group C2/c (No. 15), 104 atoms in the conventional cell
Cell: a = 13.553 Å, b = 8.265 Å, c = 10.087 Å, β = 97.34 °
Ni ×8 at 0.6607 0.6478 0.7800; neighbours 6 O at 1.84–1.93 Å
Ni ×8 at 0.8414 0.3249 0.4642; neighbours 6 O at 1.83–2.08 Å
Ni ×4 at 0.0000 0.8285 0.7500; neighbours 6 O at 1.86–1.89 Å
Te ×8 at 0.1562 0.4998 0.7855; neighbours 6 O at 1.88–2.06 Å
Te ×4 at 0.5000 0.5000 0.5000; neighbours 6 O at 1.88–2.00 Å
O ×8 at 0.2621 0.6398 0.8574; neighbours 1 Ni at 1.84 Å, 1 Te at 1.91 Å
O ×8 at 0.0900 0.1578 0.9347; neighbours 2 Ni at 1.89–1.93 Å, 1 Te at 1.96 Å
O ×8 at 0.0785 0.3376 0.1876; neighbours 2 Ni at 1.89–1.99 Å, 1 Te at 1.90 Å
O ×8 at 0.4210 0.5117 0.3192; neighbours 2 Ni at 1.89–1.92 Å, 1 Te at 2.00 Å
O ×8 at 0.0921 0.5107 0.4404; neighbours 1 Ni at 1.83 Å, 1 Te at 1.88 Å
O ×8 at 0.0689 0.8348 0.9215; neighbours 1 Ni at 1.86 Å, 1 Te at 1.88 Å
O ×8 at 0.7617 0.4880 0.3665; neighbours 2 Ni at 1.89–1.92 Å, 1 Te at 2.01 Å
O ×8 at 0.0901 0.3199 0.6982; neighbours 1 Ni at 1.85 Å, 1 Te at 1.89 Å
O ×8 at 0.2371 0.3079 0.8725; neighbours 3 Ni at 1.86–2.08 Å, 1 Te at 2.06 Å
Volume 280.2 Å³ per formula unit, formation energy -483 kcal/mol

---

### Rb2AuSbCl6
Space group Fm-3m (No. 225), 40 atoms in the conventional cell
Cell: a = 10.516 Å
Rb ×8 at 0.7500 0.7500 0.7500; neighbours 12 Cl at 3.72 Å
Sb ×4 at 0.0000 0.5000 0.5000; neighbours 6 Cl at 2.62 Å
Au ×4 at 0.5000 0.0000 0.0000; neighbours 6 Cl at 2.64 Å
Cl ×24 at 0.7488 0.5000 0.0000; neighbours 1 Sb at 2.62 Å, 1 Au at 2.64 Å, 4 Rb at 3.72 Å
Volume 290.7 Å³ per formula unit, formation energy -294 kcal/mol

---

### ThRh2
Space group P6_3/mmc (No. 194), 6 atoms in the conventional cell
Cell: a = 4.702 Å, c = 5.852 Å
Th ×2 at 0.6667 0.3333 0.7500; neighbours 11 Rh at 2.71–3.08 Å, 12 Th at 3.99–4.70 Å
Rh ×2 at 0.3333 0.6667 0.7500; neighbours 5 Th at 2.71–2.93 Å, 6 Rh at 3.08 Å
Rh ×2 at 0.0000 0.0000 0.0000; neighbours 8 Rh at 2.93–3.08 Å, 6 Th at 3.08 Å
Volume 56.0 Å³ per formula unit, formation energy -53 kcal/mol

---

### MgCuTeO4
Space group P1 (No. 1), 7 atoms in the conventional cell
Cell: a = 3.174 Å, b = 5.680 Å, c = 6.155 Å, α = 113.84 °, β = 94.98 °, γ = 104.49 °
Mg ×1 at 0.9121 0.4863 0.4892; neighbours 5 O at 2.02–2.11 Å
Cu ×1 at 0.3967 0.4584 0.9901; neighbours 4 O at 2.01–2.02 Å
Te ×1 at 0.4769 0.9878 0.4817; neighbours 4 O at 1.88–2.22 Å
O ×1 at 0.2720 0.2273 0.3774; neighbours 1 Te at 1.94 Å, 2 Mg at 2.03–2.05 Å
O ×1 at 0.9980 0.5941 0.2140; neighbours 2 Cu at 2.01 Å, 1 Mg at 2.04 Å, 1 Te at 2.22 Å
O ×1 at 0.1475 0.8920 0.6885; neighbours 1 Te at 1.88 Å, 1 Mg at 2.02 Å
O ×1 at 0.8136 0.3566 0.7630; neighbours 2 Cu at 2.02 Å, 1 Te at 2.04 Å, 1 Mg at 2.11 Å
Volume 96.0 Å³ per formula unit, formation energy -221 kcal/mol

# Crystal structure (±0.03 eV per atom)

### LiFe3P4O15
Space group Pc (No. 7), 92 atoms in the conventional cell
Cell: a = 6.342 Å, b = 10.589 Å, c = 17.416 Å, β = 91.90 °
Li ×2; neighbours 5 O at 2.02–2.46 Å
Li ×2; neighbours 3 O at 1.81–1.97 Å
Fe ×2; neighbours 6 O at 1.93–2.12 Å
Fe ×2; neighbours 6 O at 1.97–2.25 Å
Fe ×2; neighbours 6 O at 1.93–2.18 Å
Fe ×2; neighbours 6 O at 1.92–2.33 Å
Fe ×2; neighbours 6 O at 1.91–2.07 Å
Fe ×2; neighbours 6 O at 1.93–2.10 Å
P ×2; neighbours 4 O at 1.47–1.61 Å
P ×2; neighbours 4 O at 1.50–1.56 Å
P ×2; neighbours 4 O at 1.50–1.57 Å
P ×2; neighbours 4 O at 1.50–1.57 Å
P ×2; neighbours 4 O at 1.50–1.58 Å
P ×2; neighbours 4 O at 1.51–1.56 Å
P ×2; neighbours 4 O at 1.51–1.57 Å
P ×2; neighbours 4 O at 1.51–1.58 Å
O ×2; neighbours 1 P at 1.58 Å, 2 Fe at 1.99–2.18 Å
O ×2; neighbours 1 P at 1.50 Å, 1 Fe at 1.93 Å
O ×2; neighbours 1 P at 1.57 Å, 2 Fe at 1.97–2.10 Å
O ×2; neighbours 1 P at 1.51 Å, 1 Fe at 2.04 Å, 1 Li at 2.07 Å
O ×2; neighbours 1 P at 1.50 Å, 1 Fe at 1.97 Å
O ×2; neighbours 1 P at 1.53 Å, 1 Fe at 2.00 Å
O ×2; neighbours 1 P at 1.51 Å, 1 Fe at 1.92 Å
O ×2; neighbours 1 P at 1.47 Å, 1 Li at 1.81 Å
O ×2; neighbours 1 P at 1.56 Å, 2 Fe at 2.07–2.08 Å
O ×2; neighbours 2 P at 1.56 Å
O ×2; neighbours 1 P at 1.51 Å, 1 Fe at 1.95 Å
O ×2; neighbours 1 P at 1.57 Å, 2 Fe at 2.00–2.12 Å
O ×2; neighbours 1 P at 1.50 Å, 1 Fe at 1.97 Å
O ×2; neighbours 1 P at 1.54 Å, 2 Fe at 2.07–2.25 Å
O ×2; neighbours 1 P at 1.56 Å, 2 Fe at 1.97–2.09 Å
O ×2; neighbours 1 P at 1.58 Å, 2 Fe at 2.03–2.05 Å
O ×2; neighbours 1 P at 1.51 Å, 1 Fe at 1.93 Å, 1 Li at 2.46 Å
O ×2; neighbours 1 P at 1.58 Å, 2 Fe at 2.03–2.05 Å
O ×2; neighbours 1 P at 1.52 Å, 1 Fe at 1.92 Å
O ×2; neighbours 2 P at 1.57–1.61 Å
O ×2; neighbours 1 P at 1.53 Å, 1 Fe at 1.99 Å, 1 Li at 2.02 Å
O ×2; neighbours 1 P at 1.52 Å, 1 Li at 1.93 Å, 1 Fe at 1.95 Å
O ×2; neighbours 1 P at 1.51 Å, 1 Li at 1.97 Å, 1 Fe at 2.02 Å
O ×2; neighbours 1 P at 1.50 Å, 1 Fe at 1.93 Å
O ×2; neighbours 1 P at 1.50 Å, 1 Fe at 1.96 Å
O ×2; neighbours 1 P at 1.53 Å, 1 Fe at 1.95 Å, 1 Li at 2.13 Å
O ×2; neighbours 1 P at 1.52 Å, 1 Fe at 1.93 Å, 1 Li at 2.27 Å
O ×2; neighbours 1 P at 1.51 Å, 1 Fe at 1.93 Å
O ×2; neighbours 1 P at 1.51 Å, 1 Fe at 1.91 Å
O ×2; neighbours 1 P at 1.56 Å, 2 Fe at 2.05–2.33 Å
Volume 292.2 Å³ per formula unit, formation energy −52.09 eV per formula unit